Crystal structures (calculated, from a machine-learned potential, ±0.05 eV per atom)

Na5HfNb3Si6O24
Space group P1 (No. 1), 117 atoms in the conventional cell
Cell: a = 8.918 Å, b = 8.923 Å, c = 22.028 Å, α = 89.41 °, β = 89.89 °, γ = 60.19 °
Na: neighbours 6 to 8 O at 2.32–3.04 Å
Hf: neighbours 6 O at 1.95–2.17 Å
Nb: neighbours 6 O at 1.88–2.08 Å
Si: neighbours 4 O at 1.59–1.66 Å
O: neighbours 1 Si at 1.59–1.66 Å, 0 to 1 Hf at 1.95–2.17 Å, 0 to 3 Na at 2.32–3.04 Å, 0 to 1 Nb at 1.88–2.08 Å
Volume 506.9 Å³ per formula unit, formation energy −115.53 eV per formula unit

Ga2TiO5
Space group C2/c (No. 15), 32 atoms in the conventional cell
Cell: a = 9.940 Å, b = 4.960 Å, c = 6.934 Å, β = 110.38 °
Ti ×4 at 0.5000 0.5000 0.0000; neighbours 6 O at 1.92–1.99 Å
Ga ×8 at 0.6371 0.9976 0.2272; neighbours 6 O at 1.85–2.27 Å
O ×8 at 0.5853 0.8342 0.4498; neighbours 1 Ti at 1.95 Å, 3 Ga at 1.96–2.27 Å
O ×8 at 0.6847 0.6544 0.1488; neighbours 2 Ga at 1.85–1.90 Å, 1 Ti at 1.92 Å
O ×4 at 0.0000 0.8017 0.2500; neighbours 2 Ti at 1.99 Å, 2 Ga at 2.08 Å
Volume 80.1 Å³ per formula unit, formation energy −20.71 eV per formula unit

Tm5Ga3
Space group C2/m (No. 12), 32 atoms in the conventional cell
Cell: a = 8.444 Å, b = 14.560 Å, c = 6.334 Å, β = 90.93 °
Tm ×4 at 0.5000 0.3529 0.0000; neighbours 6 Ga at 2.97–3.11 Å, 9 Tm at 3.21–4.29 Å
Tm ×4 at 0.5000 0.3159 0.5000; neighbours 6 Ga at 2.96–3.14 Å, 10 Tm at 3.21–4.64 Å
Tm ×8 at 0.6257 0.8792 0.2365; neighbours 5 Ga at 2.99–3.70 Å, 10 Tm at 3.47–3.98 Å
Tm ×4 at 0.2671 0.0000 0.2724; neighbours 4 Ga at 2.96–3.06 Å, 10 Tm at 3.51–3.80 Å
Ga ×4 at 0.9079 0.0000 0.3081; neighbours 1 Ga at 2.86 Å, 8 Tm at 2.99–3.06 Å
Ga ×8 at 0.3001 0.2010 0.2160; neighbours 9 Tm at 2.96–3.70 Å
Volume 194.7 Å³ per formula unit, formation energy −4.57 eV per formula unit

LaTaP2SO12
Space group Cc (No. 9), 68 atoms in the conventional cell
Cell: a = 15.563 Å, b = 8.936 Å, c = 9.255 Å, β = 124.91 °
La ×4 at 0.6235 0.7509 0.1175; neighbours 6 O at 2.30–2.44 Å
Ta ×4 at 0.8980 0.7603 0.9448; neighbours 6 O at 1.90–2.12 Å
P ×4 at 0.9739 0.9761 0.7496; neighbours 4 O at 1.48–1.58 Å
P ×4 at 0.6488 0.8447 0.7533; neighbours 4 O at 1.49–1.58 Å
S ×4 at 0.8777 0.4321 0.7427; neighbours 4 O at 1.44–1.49 Å
O ×4 at 0.0556 0.0599 0.9080; neighbours 1 P at 1.48 Å, 1 La at 2.33 Å
O ×4 at 0.9475 0.3386 0.8922; neighbours 1 S at 1.44 Å, 1 La at 2.43 Å
O ×4 at 0.1446 0.3486 0.9098; neighbours 1 P at 1.49 Å, 1 La at 2.30 Å
O ×4 at 0.4005 0.4107 0.0950; neighbours 1 P at 1.58 Å, 1 Ta at 1.92 Å
O ×4 at 0.5500 0.2400 0.0977; neighbours 1 P at 1.57 Å, 1 Ta at 1.95 Å
O ×4 at 0.3945 0.0892 0.1005; neighbours 1 S at 1.49 Å, 1 Ta at 2.12 Å
O ×4 at 0.5131 0.6411 0.1863; neighbours 1 P at 1.49 Å, 1 La at 2.36 Å
O ×4 at 0.6563 0.0038 0.1927; neighbours 1 P at 1.50 Å, 1 La at 2.33 Å
O ×4 at 0.7697 0.5963 0.1762; neighbours 1 S at 1.44 Å, 1 La at 2.44 Å
O ×4 at 0.8987 0.8991 0.7903; neighbours 1 P at 1.58 Å, 1 Ta at 1.90 Å
O ×4 at 0.9010 0.5930 0.7939; neighbours 1 S at 1.49 Å, 1 Ta at 2.06 Å
O ×4 at 0.7465 0.7492 0.7995; neighbours 1 P at 1.58 Å, 1 Ta at 1.94 Å
Volume 263.9 Å³ per formula unit, formation energy −44.80 eV per formula unit

ZnH6N2O6
Space group P1 (No. 1), 60 atoms in the conventional cell
Cell: a = 5.210 Å, b = 9.852 Å, c = 13.955 Å, α = 89.97 °, β = 89.94 °, γ = 82.35 °
Zn ×1 at 0.5537 0.0701 0.0733; neighbours 1 H at 1.55 Å, 3 O at 2.05–2.10 Å
Zn ×1 at 0.8912 0.7408 0.9128; neighbours 1 H at 1.53 Å, 3 O at 2.02–2.20 Å
Zn ×1 at 0.5547 0.5695 0.4267; neighbours 1 H at 1.55 Å, 3 O at 2.05–2.10 Å
Zn ×1 at 0.8929 0.2412 0.5867; neighbours 1 H at 1.53 Å, 3 O at 2.02–2.20 Å
H ×1 at 0.0978 0.1874 0.3130; neighbours 1 H at 0.74 Å
H ×1 at 0.9252 0.8371 0.5474
H ×1 at 0.0753 0.7187 0.2349; neighbours 1 H at 0.74 Å
H ×1 at 0.5461 0.3456 0.8323
H ×1 at 0.6715 0.1975 0.3623
H ×1 at 0.6021 0.7797 0.6895; neighbours 1 H at 0.74 Å
H ×1 at 0.6706 0.6983 0.1375
H ×1 at 0.9246 0.3393 0.9539
H ×1 at 0.0518 0.3181 0.9776
H ×1 at 0.5339 0.7125 0.1206
H ×1 at 0.5453 0.8463 0.6683; neighbours 1 H at 0.74 Å
H ×1 at 0.6019 0.7674 0.8897; neighbours 1 Zn at 1.53 Å
H ×1 at 0.6037 0.2667 0.6105; neighbours 1 Zn at 1.53 Å
H ×1 at 0.4978 0.2251 0.0516; neighbours 1 Zn at 1.55 Å
H ×1 at 0.5347 0.2119 0.3791
H ×1 at 0.4987 0.7243 0.4489; neighbours 1 Zn at 1.55 Å
H ×1 at 0.0759 0.2191 0.2649; neighbours 1 H at 0.74 Å
H ×1 at 0.0543 0.8163 0.5249
H ×1 at 0.0974 0.6871 0.1868; neighbours 1 H at 0.74 Å
H ×1 at 0.6045 0.2796 0.8107
H ×1 at 0.6106 0.3280 0.1172; neighbours 1 O at 1.00 Å
H ×1 at 0.3381 0.8344 0.8457; neighbours 1 O at 0.99 Å
H ×1 at 0.6099 0.8275 0.3827; neighbours 1 O at 1.00 Å
H ×1 at 0.3404 0.3332 0.6544; neighbours 1 O at 0.99 Å
N ×1 at 0.0753 0.4953 0.4455; neighbours 3 O at 1.22–1.28 Å
N ×1 at 0.1034 0.4979 0.6809; neighbours 3 O at 1.19–1.42 Å
N ×1 at 0.5560 0.4317 0.2300; neighbours 3 O at 1.20–1.34 Å
N ×1 at 0.2608 0.0701 0.5388; neighbours 3 O at 1.20–1.29 Å
N ×1 at 0.2598 0.5705 0.9609; neighbours 3 O at 1.20–1.29 Å
N ×1 at 0.5549 0.9314 0.2699; neighbours 3 O at 1.20–1.34 Å
N ×1 at 0.0987 0.9980 0.8186; neighbours 3 O at 1.19–1.42 Å
N ×1 at 0.0744 0.9962 0.0543; neighbours 3 O at 1.22–1.28 Å
O ×1 at 0.7152 0.8789 0.3392; neighbours 1 H at 1.00 Å, 1 N at 1.34 Å
O ×1 at 0.1304 0.1563 0.4821; neighbours 1 N at 1.29 Å, 1 Zn at 2.02 Å
O ×1 at 0.0430 0.0940 0.1083; neighbours 1 N at 1.22 Å
O ×1 at 0.1539 0.3533 0.6706; neighbours 1 H at 0.99 Å, 1 N at 1.42 Å, 1 Zn at 2.20 Å
O ×1 at 0.1519 0.8535 0.8291; neighbours 1 H at 0.99 Å, 1 N at 1.42 Å, 1 Zn at 2.20 Å
O ×1 at 0.0440 0.5934 0.3918; neighbours 1 N at 1.22 Å
O ×1 at 0.1297 0.6570 0.0175; neighbours 1 N at 1.29 Å, 1 Zn at 2.02 Å
O ×1 at 0.7159 0.3796 0.1605; neighbours 1 H at 1.00 Å, 1 N at 1.34 Å
O ×1 at 0.2983 0.4399 0.4695; neighbours 1 N at 1.26 Å, 1 Zn at 2.05 Å
O ×1 at 0.8830 0.5373 0.7008; neighbours 1 N at 1.19 Å
O ×1 at 0.6678 0.4939 0.2905; neighbours 1 N at 1.23 Å, 1 Zn at 2.10 Å
O ×1 at 0.1852 0.0778 0.6255; neighbours 1 N at 1.27 Å, 1 Zn at 2.13 Å
O ×1 at 0.1831 0.5773 0.8744; neighbours 1 N at 1.27 Å, 1 Zn at 2.13 Å
O ×1 at 0.6666 0.9937 0.2094; neighbours 1 N at 1.23 Å, 1 Zn at 2.10 Å
O ×1 at 0.8785 0.0361 0.7979; neighbours 1 N at 1.19 Å
O ×1 at 0.2974 0.9408 0.0303; neighbours 1 N at 1.26 Å, 1 Zn at 2.05 Å
O ×1 at 0.8790 0.9473 0.0192; neighbours 1 N at 1.28 Å, 1 Zn at 2.09 Å
O ×1 at 0.2786 0.0597 0.8318; neighbours 1 N at 1.20 Å
O ×1 at 0.3315 0.9154 0.2713; neighbours 1 N at 1.20 Å
O ×1 at 0.4402 0.4909 0.9886; neighbours 1 N at 1.20 Å
O ×1 at 0.4406 0.9901 0.5111; neighbours 1 N at 1.20 Å
O ×1 at 0.3327 0.4155 0.2290; neighbours 1 N at 1.20 Å
O ×1 at 0.2852 0.5584 0.6682; neighbours 1 N at 1.20 Å
O ×1 at 0.8798 0.4461 0.4805; neighbours 1 N at 1.28 Å, 1 Zn at 2.09 Å
Volume 177.5 Å³ per formula unit, formation energy −4.12 eV per formula unit

Na2TiH2Si4O13
Space group Pbcn (No. 60), 88 atoms in the conventional cell
Cell: a = 8.671 Å, b = 7.362 Å, c = 16.249 Å
Na ×8 at 0.8074 0.3677 0.0960; neighbours 7 O at 2.31–2.86 Å
Ti ×4 at 0.0000 0.0000 0.0000; neighbours 6 O at 1.91–1.98 Å
Si ×8 at 0.3413 0.8767 0.0806; neighbours 4 O at 1.60–1.65 Å
Si ×8 at 0.0583 0.7423 0.1562; neighbours 4 O at 1.59–1.64 Å
H ×8 at 0.8085 0.1514 0.2468; neighbours 1 O at 0.98 Å
O ×8 at 0.2404 0.7998 0.1593; neighbours 2 Si at 1.64 Å
O ×8 at 0.4649 0.7284 0.0529; neighbours 1 Si at 1.60 Å, 1 Ti at 1.91 Å, 1 Na at 2.33 Å
O ×8 at 0.2219 0.9395 0.0103; neighbours 1 Si at 1.61 Å, 1 Ti at 1.98 Å, 2 Na at 2.36–2.86 Å
O ×8 at 0.4503 0.0410 0.1156; neighbours 2 Si at 1.62 Å, 1 Na at 2.48 Å
O ×8 at 0.9584 0.8854 0.1058; neighbours 1 Si at 1.59 Å, 1 Ti at 1.95 Å, 1 Na at 2.31 Å
O ×4 at 0.0000 0.7269 0.2500; neighbours 2 Si at 1.61 Å
O ×8 at 0.7787 0.1189 0.1905; neighbours 1 H at 0.98 Å, 2 Na at 2.40–2.52 Å
Volume 259.3 Å³ per formula unit, formation energy −55.11 eV per formula unit

Fe2O3F
Space group Cmcm (No. 63), 48 atoms in the conventional cell
Cell: a = 5.912 Å, b = 13.866 Å, c = 6.136 Å
Fe ×8 at 0.2475 0.8758 0.7500; neighbours 4 O at 1.81–1.89 Å, 2 F at 2.07–2.08 Å
Fe ×4 at 0.5000 0.9016 0.2500; neighbours 5 O at 1.92–1.94 Å
Fe ×4 at 0.0000 0.8704 0.2500; neighbours 4 O at 1.94 Å, 2 F at 1.98–2.03 Å
O ×4 at 0.5000 0.9598 0.7500; neighbours 3 Fe at 1.89–1.92 Å
O ×16 at 0.2535 0.8763 0.4510; neighbours 3 Fe at 1.83–1.94 Å
O ×4 at 0.0000 0.7990 0.7500; neighbours 2 Fe at 1.81 Å
F ×4 at 0.0000 0.9829 0.7500; neighbours 3 Fe at 2.03–2.08 Å
F ×4 at 0.5000 0.7725 0.7500; neighbours 3 Fe at 1.98–2.07 Å
Volume 62.9 Å³ per formula unit, formation energy −9.79 eV per formula unit

Pr3Rh2Ge2
Space group Pbcm (No. 57), 28 atoms in the conventional cell
Cell: a = 5.631 Å, b = 8.033 Å, c = 13.378 Å
Pr ×4 at 0.1389 0.7536 0.2500; neighbours 5 Ge at 3.04–3.35 Å, 4 Rh at 3.12 Å, 8 Pr at 3.61–4.31 Å
Pr ×8 at 0.6467 0.8943 0.0986; neighbours 4 Rh at 2.90–3.17 Å, 5 Ge at 3.08–3.35 Å, 9 Pr at 3.51–5.07 Å
Ge ×4 at 0.6426 0.6049 0.2500; neighbours 2 Rh at 2.56 Å, 7 Pr at 3.04–3.10 Å
Ge ×4 at 0.1502 0.7500 0.0000; neighbours 4 Rh at 2.60 Å, 8 Pr at 3.30–3.35 Å
Rh ×8 at 0.8769 0.5372 0.0912; neighbours 3 Ge at 2.56–2.61 Å, 1 Rh at 2.87 Å, 6 Pr at 2.90–3.17 Å
Volume 151.3 Å³ per formula unit, formation energy −6.63 eV per formula unit